Crystal structure (calculated, machine-learned potential, ±6 kJ/mol per atom)

ThTi3
Space group Fm-3m (No. 225), 16 atoms in the conventional cell
Cell: a = 6.887 Å
Th ×4 at 0.5000 0.5000 0.0000; neighbours 14 Ti at 2.98–3.44 Å, 12 Th at 4.87 Å
Ti ×8 at 0.7500 0.2500 0.7500; neighbours 4 Th at 2.98 Å, 10 Ti at 2.98–3.44 Å
Ti ×4 at 0.5000 0.5000 0.5000; neighbours 8 Ti at 2.98 Å, 6 Th at 3.44 Å
Volume 81.7 Å³ per formula unit, formation energy 80 kJ/mol
Same arrangement of atoms: PaTi3